Crystal structures (calculated, machine-learned potential, ±5 kJ/mol per atom)

Na3MnCPO7
Space group P2_1/m (No. 11), 26 atoms in the conventional cell
Cell: a = 5.211 Å, b = 6.620 Å, c = 8.925 Å, β = 90.04 °
Na ×2 at 0.0000 0.0000 0.0000; neighbours 6 O at 2.31–2.38 Å
Na ×2 at 0.4407 0.7500 0.1621; neighbours 5 O at 2.24–2.55 Å
Na ×2 at 0.5000 0.0000 0.5000; neighbours 6 O at 2.29–2.56 Å
Mn ×2 at 0.0216 0.2500 0.2928; neighbours 6 O at 2.05–2.62 Å
P ×2 at 0.9842 0.7500 0.3421; neighbours 4 O at 1.52–1.55 Å
C ×2 at 0.4980 0.2500 0.1512; neighbours 3 O at 1.28–1.30 Å
O ×2 at 0.3149 0.2500 0.0543; neighbours 1 C at 1.29 Å, 3 Na at 2.31–2.38 Å, 1 Mn at 2.62 Å
O ×2 at 0.7339 0.2500 0.1046; neighbours 1 C at 1.30 Å, 1 Mn at 2.25 Å, 3 Na at 2.35–2.55 Å
O ×4 at 0.0726 0.5644 0.2504; neighbours 1 P at 1.55 Å, 1 Mn at 2.13 Å, 2 Na at 2.31–2.41 Å
O ×2 at 0.4488 0.2500 0.2911; neighbours 1 C at 1.28 Å, 1 Mn at 2.23 Å, 2 Na at 2.51 Å
O ×2 at 0.6949 0.7500 0.3642; neighbours 1 P at 1.52 Å, 3 Na at 2.24–2.29 Å
O ×2 at 0.1260 0.7500 0.4938; neighbours 1 P at 1.54 Å, 1 Mn at 2.05 Å, 2 Na at 2.56 Å
Volume 154.0 Å³ per formula unit, formation energy -2857 kJ/mol

---

CaCuO2
Space group Cm (No. 8), 16 atoms in the conventional cell
Cell: a = 6.668 Å, b = 9.206 Å, c = 3.138 Å, β = 91.34 °
Ca ×4 at 0.7538 0.7580 0.0104; neighbours 6 O at 2.30–2.40 Å
Cu ×2 at 0.4885 0.0000 0.4691; neighbours 4 O at 1.95–2.15 Å
Cu ×2 at 0.0322 0.0000 0.5689; neighbours 3 O at 1.88–2.02 Å
O ×4 at 0.5056 0.2980 0.5131; neighbours 1 Cu at 1.88 Å, 4 Ca at 2.31–2.37 Å
O ×2 at 0.2896 0.0000 0.9210; neighbours 3 Cu at 1.96–2.15 Å, 2 Ca at 2.40 Å
O ×2 at 0.6709 0.0000 0.9938; neighbours 2 Cu at 1.95–2.02 Å, 2 Ca at 2.30 Å
Volume 48.2 Å³ per formula unit, formation energy -762 kJ/mol

---

Zr3Ti2Si3
Space group P6_3/mcm (No. 193), 16 atoms in the conventional cell
Cell: a = 7.757 Å, c = 5.311 Å
Zr ×6 at 0.7486 0.0000 0.2500; neighbours 5 Si at 2.70–2.89 Å, 4 Ti at 3.24 Å, 6 Zr at 3.29–3.38 Å
Ti ×4 at 0.3333 0.6667 0.5000; neighbours 2 Ti at 2.66 Å, 6 Si at 2.72 Å, 6 Zr at 3.24 Å
Si ×6 at 0.3979 0.0000 0.2500; neighbours 5 Zr at 2.70–2.89 Å, 4 Ti at 2.72 Å
Volume 138.4 Å³ per formula unit, formation energy -684 kJ/mol

---

MgCrSi2O6
Space group P2_1/c (No. 14), 40 atoms in the conventional cell
Cell: a = 9.434 Å, b = 9.130 Å, c = 5.153 Å, β = 102.84 °
Mg ×4 at 0.2570 0.0113 0.5370; neighbours 6 O at 1.94–2.52 Å
Cr ×4 at 0.2515 0.6531 0.5303; neighbours 6 O at 2.03–2.39 Å
Si ×4 at 0.0477 0.1573 0.7560; neighbours 4 O at 1.59–1.66 Å
Si ×4 at 0.5486 0.8325 0.8132; neighbours 4 O at 1.57–1.67 Å
O ×4 at 0.1350 0.0072 0.8042; neighbours 1 Si at 1.59 Å, 1 Mg at 1.98 Å, 1 Cr at 2.03 Å
O ×4 at 0.1262 0.6408 0.8030; neighbours 1 Si at 1.61 Å, 2 Cr at 2.03–2.39 Å, 1 Mg at 2.06 Å
O ×4 at 0.5968 0.6927 0.6420; neighbours 2 Si at 1.67 Å, 1 Mg at 2.52 Å
O ×4 at 0.3709 0.8364 0.7400; neighbours 1 Si at 1.63 Å, 2 Cr at 2.07–2.17 Å, 1 Mg at 2.07 Å
O ×4 at 0.1021 0.2209 0.4925; neighbours 2 Si at 1.65 Å, 1 Mg at 2.39 Å
O ×4 at 0.3733 0.4708 0.7727; neighbours 1 Si at 1.57 Å, 1 Mg at 1.94 Å, 1 Cr at 2.24 Å
Volume 108.2 Å³ per formula unit, formation energy -2801 kJ/mol

---

Lu3TaO7
Space group Cmcm (No. 63), 44 atoms in the conventional cell
Cell: a = 10.336 Å, b = 7.191 Å, c = 7.343 Å
Lu ×8 at 0.7299 0.2854 0.7500; neighbours 7 O at 2.15–2.55 Å
Lu ×4 at 0.5000 0.0000 0.5000; neighbours 8 O at 2.30–2.59 Å
Ta ×4 at 0.5000 0.5000 0.5000; neighbours 6 O at 1.94–1.96 Å
O ×8 at 0.8668 0.5206 0.7500; neighbours 4 Lu at 2.15–2.30 Å
O ×16 at 0.6306 0.6949 0.5367; neighbours 1 Ta at 1.96 Å, 3 Lu at 2.23–2.59 Å
O ×4 at 0.5000 0.5867 0.2500; neighbours 2 Ta at 1.94 Å, 2 Lu at 2.55 Å
Volume 136.4 Å³ per formula unit, formation energy -3945 kJ/mol

---

K2AgTaBr6
Space group Fm-3m (No. 225), 40 atoms in the conventional cell
Cell: a = 10.763 Å
K ×8 at 0.2500 0.2500 0.2500; neighbours 12 Br at 3.81 Å
Ta ×4 at 0.0000 0.5000 0.0000; neighbours 6 Br at 2.61 Å
Ag ×4 at 0.5000 0.5000 0.0000; neighbours 6 Br at 2.77 Å
Br ×24 at 0.0000 0.5000 0.7577; neighbours 1 Ta at 2.61 Å, 1 Ag at 2.77 Å, 4 K at 3.81 Å
Volume 311.7 Å³ per formula unit, formation energy -1111 kJ/mol

---

Mg2Si3
Space group P1 (No. 1), 20 atoms in the conventional cell
Cell: a = 3.829 Å, b = 6.220 Å, c = 17.315 Å, α = 82.18 °, β = 85.75 °, γ = 72.20 °
Mg ×1 at 0.2058 0.0101 0.2467; neighbours 7 Si at 2.71–2.87 Å, 4 Mg at 3.12–3.29 Å
Mg ×1 at 0.0694 0.9085 0.7500; neighbours 6 Si at 2.70–3.11 Å, 3 Mg at 3.17–3.37 Å
Mg ×1 at 0.3025 0.9482 0.0698; neighbours 6 Si at 2.75–2.94 Å, 2 Mg at 3.12–3.33 Å
Mg ×1 at 0.8796 0.2330 0.9090; neighbours 5 Si at 2.62–2.86 Å, 2 Mg at 3.13–3.33 Å
Mg ×1 at 0.8042 0.4473 0.7343; neighbours 5 Si at 2.71–2.83 Å, 5 Mg at 2.95–3.37 Å
Mg ×1 at 0.4788 0.4584 0.2519; neighbours 7 Si at 2.73–2.83 Å, 4 Mg at 3.01–3.29 Å
Mg ×1 at 0.9109 0.3669 0.5688; neighbours 6 Si at 2.74–3.13 Å, 3 Mg at 2.95–3.22 Å
Mg ×1 at 0.3920 0.5161 0.4225; neighbours 6 Si at 2.68–3.06 Å, 3 Mg at 3.01–3.22 Å
Si ×1 at 0.6116 0.3229 0.0581; neighbours 3 Si at 2.38–2.41 Å, 3 Mg at 2.77–2.94 Å
Si ×1 at 0.4134 0.6435 0.9627; neighbours 4 Si at 2.32–2.49 Å, 2 Mg at 2.75–2.86 Å
Si ×1 at 0.0538 0.3791 0.1378; neighbours 3 Si at 2.39–2.41 Å, 4 Mg at 2.71–2.93 Å
Si ×1 at 0.8390 0.8212 0.9076; neighbours 3 Si at 2.32–2.43 Å, 2 Mg at 2.62–2.84 Å
Si ×1 at 0.4678 0.1700 0.6717; neighbours 1 Si at 2.42 Å, 6 Mg at 2.71–2.83 Å
Si ×1 at 0.8286 0.7167 0.3195; neighbours 2 Si at 2.42–2.45 Å, 6 Mg at 2.78–2.79 Å
Si ×1 at 0.2265 0.7802 0.5381; neighbours 3 Si at 2.38–2.40 Å, 3 Mg at 2.68–3.13 Å
Si ×1 at 0.0897 0.1135 0.4464; neighbours 3 Si at 2.38–2.40 Å, 3 Mg at 2.74–3.06 Å
Si ×1 at 0.6863 0.8073 0.6204; neighbours 3 Si at 2.40–2.42 Å, 4 Mg at 2.72–3.11 Å
Si ×1 at 0.6286 0.0906 0.3634; neighbours 3 Si at 2.40–2.42 Å, 4 Mg at 2.73–2.87 Å
Si ×1 at 0.8571 0.7564 0.1767; neighbours 2 Si at 2.41–2.45 Å, 6 Mg at 2.79–2.82 Å
Si ×1 at 0.2541 0.5101 0.8443; neighbours 2 Si at 2.43–2.49 Å, 5 Mg at 2.65–2.80 Å
Volume 97.2 Å³ per formula unit, formation energy 52 kJ/mol

---

Hg2MoO4
Space group C2/c (No. 15), 28 atoms in the conventional cell
Cell: a = 8.700 Å, b = 11.537 Å, c = 4.906 Å, β = 115.09 °
Hg ×8 at 0.1419 0.3925 0.4785; neighbours 3 O at 2.13–2.59 Å, 1 Hg at 2.54 Å
Mo ×4 at 0.0000 0.1000 0.7500; neighbours 6 O at 1.74–2.25 Å
O ×8 at 0.8565 0.8061 0.2967; neighbours 1 Mo at 1.74 Å, 2 Hg at 2.54–2.59 Å
O ×8 at 0.6348 0.5488 0.1497; neighbours 2 Mo at 1.90–2.25 Å, 1 Hg at 2.13 Å
Volume 111.5 Å³ per formula unit, formation energy -893 kJ/mol